DyFe6Ga6 polymorphs (calculated, from a machine-learned potential, ±2 kcal/mol)

A) Fmmm, 189.7 Å³ per formula unit, relative energy 38.6 kcal/mol; a = 5.189 Å, b = 12.003 Å, c = 12.183 Å
   Dy (0.500, 0.500, 0.500): 8 Ga at 3.01–3.27 Å, 12 Fe at 3.16–3.31 Å
   Ga (0.250, 0.750, 0.500): 4 Fe at 2.55 Å, 6 Ga at 2.59–2.77 Å, 2 Dy at 3.27 Å
   Ga (0.000, 0.667, 0.816): 6 Fe at 2.52–2.91 Å, 3 Ga at 2.56–2.77 Å, 1 Dy at 3.01 Å
   Fe (0.500, 0.897, 0.607): 4 Fe at 2.47–2.62 Å, 6 Ga at 2.55–2.91 Å, 2 Dy at 3.16 Å
   Fe (0.250, 0.000, 0.750): 6 Fe at 2.50–2.59 Å, 4 Ga at 2.52 Å, 2 Dy at 3.31 Å

B) Immm, 183.7 Å³ per formula unit, relative energy 0.0 kcal/mol; a = 5.018 Å, b = 8.480 Å, c = 8.635 Å
   Dy (0.000, 0.000, 0.500): 8 Ga at 2.83–2.97 Å, 12 Fe at 3.24–3.28 Å
   Ga (0.500, 0.834, 0.000): 6 Fe at 2.60–2.63 Å, 1 Ga at 2.81 Å, 1 Dy at 2.83 Å
   Ga (0.000, 0.000, 0.156): 6 Fe at 2.56–2.60 Å, 3 Ga at 2.69–2.86 Å, 1 Dy at 2.97 Å
   Ga (0.500, 0.000, 0.685): 6 Fe at 2.53–2.60 Å, 2 Ga at 2.86 Å, 2 Dy at 2.97 Å
   Fe (0.000, 0.258, 0.000): 4 Fe at 2.50 Å, 6 Ga at 2.56–2.63 Å, 2 Dy at 3.24 Å
   Fe (0.250, 0.250, 0.250): 4 Fe at 2.50 Å, 6 Ga at 2.53–2.60 Å, 2 Dy at 3.28 Å